# Crystal structure (computed, machine-learned potential, ±0.03 eV/atom)

GaBr2
Space group R3c (No. 161), 108 atoms in the conventional cell
Cell: a = 21.189 Å, c = 8.578 Å
Ga ×18 at 0.8819 0.5418 0.7458
Ga ×18 at 0.8164 0.8002 0.3835
Br ×18 at 0.9276 0.8810 0.4965
Br ×18 at 0.1590 0.7798 0.4028
Br ×18 at 0.7502 0.5498 0.5532
Br ×18 at 0.7262 0.7351 0.5696
Volume 92.6 Å³ per formula unit, formation energy -0.892 eV/atom